Crystal structures (computed, ±0.05 eV/atom)

Ag3HN3SO2
Space group Pbcm (No. 57), 40 atoms in the conventional cell
Cell: a = 9.298 Å, b = 11.158 Å, c = 6.384 Å
Ag ×8 at 0.0384 0.6210 0.0062; neighbours 2 N at 2.08–2.10 Å
Ag ×4 at 0.2869 0.7585 0.2500; neighbours 2 N at 2.07–2.10 Å
H ×4 at 0.8415 0.7278 0.2500; neighbours 1 N at 1.02 Å
S ×4 at 0.2471 0.0467 0.2500; neighbours 2 O at 1.44 Å, 2 N at 1.61–1.69 Å
N ×4 at 0.1677 0.9189 0.2500; neighbours 1 S at 1.61 Å, 3 Ag at 2.08–2.10 Å
N ×4 at 0.1098 0.1457 0.2500; neighbours 1 H at 1.02 Å, 1 S at 1.69 Å, 2 Ag at 2.10 Å
N ×4 at 0.4053 0.6009 0.2500; neighbours 1 Ag at 2.07 Å
O ×8 at 0.3249 0.0650 0.0576; neighbours 1 S at 1.44 Å
Volume 165.6 Å³ per formula unit, formation energy 0.466 eV/atom

---

Ag3H13N4SeO5
Space group P2_12_12_1 (No. 19), 104 atoms in the conventional cell
Cell: a = 6.413 Å, b = 11.738 Å, c = 14.327 Å
Ag ×4 at 0.7239 0.5540 0.6135; neighbours 2 N at 2.09 Å
Ag ×4 at 0.9409 0.7509 0.4976; neighbours 2 N at 2.09 Å
Ag ×4 at 0.2278 0.5322 0.5983; neighbours 2 N at 2.11 Å
H ×4 at 0.7528 0.7172 0.8757; neighbours 1 O at 0.98 Å
H ×4 at 0.8168 0.6009 0.9147; neighbours 1 O at 0.98 Å
H ×4 at 0.1072 0.9165 0.6440; neighbours 1 O at 0.98 Å
H ×4 at 0.3408 0.9467 0.6292; neighbours 1 O at 0.98 Å
H ×4 at 0.3511 0.6605 0.7414; neighbours 1 N at 1.02 Å
H ×4 at 0.1696 0.5711 0.7739; neighbours 1 N at 1.01 Å
H ×4 at 0.1050 0.6928 0.7220; neighbours 1 N at 1.02 Å
H ×4 at 0.1352 0.3490 0.4964; neighbours 1 N at 1.02 Å
H ×4 at 0.3735 0.3830 0.4702; neighbours 1 N at 1.02 Å
H ×4 at 0.1803 0.4597 0.4268; neighbours 1 N at 1.02 Å
H ×4 at 0.8841 0.3555 0.6644; neighbours 1 N at 1.02 Å
H ×4 at 0.7609 0.3398 0.5629; neighbours 1 N at 1.02 Å
H ×4 at 0.6293 0.3419 0.6616; neighbours 1 N at 1.02 Å
Se ×4 at 0.7057 0.8161 0.6901; neighbours 3 O at 1.64 Å, 1 N at 1.73 Å
N ×4 at 0.6948 0.7295 0.5926; neighbours 1 Se at 1.73 Å, 3 Ag at 2.09 Å
N ×4 at 0.2095 0.6273 0.7231; neighbours 3 H at 1.01 Å, 1 Ag at 2.11 Å
N ×4 at 0.2307 0.4165 0.4846; neighbours 3 H at 1.02 Å, 1 Ag at 2.12 Å
N ×4 at 0.7541 0.3764 0.6272; neighbours 3 H at 1.02 Å, 1 Ag at 2.10 Å
O ×4 at 0.5852 0.7559 0.7787; neighbours 1 Se at 1.64 Å
O ×4 at 0.9497 0.8378 0.7211; neighbours 1 Se at 1.65 Å
O ×4 at 0.5976 0.9403 0.6691; neighbours 1 Se at 1.64 Å
O ×4 at 0.8246 0.6827 0.9287; neighbours 2 H at 0.98 Å
O ×4 at 0.2019 0.9570 0.6020; neighbours 2 H at 0.98 Å
Volume 269.6 Å³ per formula unit, formation energy -0.480 eV/atom

---

AgWH4NS4
Space group I-4 (No. 82), 22 atoms in the conventional cell
Cell: a = 7.905 Å, c = 5.825 Å
Ag ×2 at 0.5000 0.5000 0.0000; neighbours 4 S at 2.53 Å
H ×8 at 0.9010 0.5405 0.3498; neighbours 1 N at 1.03 Å
W ×2 at 0.5000 0.5000 0.5000; neighbours 4 S at 2.21 Å
S ×8 at 0.6205 0.7021 0.2946; neighbours 1 W at 2.21 Å, 1 Ag at 2.53 Å
N ×2 at 0.0000 0.5000 0.2500; neighbours 4 H at 1.03 Å
Volume 182.0 Å³ per formula unit, formation energy -0.371 eV/atom

---

Ag12Sn7H16N4Se22
Space group C2/c (No. 15), 244 atoms in the conventional cell
Cell: a = 54.249 Å, b = 6.753 Å, c = 13.419 Å, β = 99.04 °
Ag ×8 at 0.4578 0.0096 0.9930; neighbours 4 Se at 2.54–2.98 Å
Ag ×8 at 0.4842 0.6044 0.0733; neighbours 3 Se at 2.55–2.66 Å
Ag ×8 at 0.4495 0.5461 0.2363; neighbours 4 Se at 2.61–2.88 Å
Ag ×8 at 0.3035 0.0791 0.0537; neighbours 4 Se at 2.56–3.31 Å
Ag ×8 at 0.2680 0.6531 0.8718; neighbours 4 Se at 2.56–3.20 Å
Ag ×8 at 0.2718 0.6274 0.6481; neighbours 4 Se at 2.58–3.18 Å
Sn ×4 at 0.0000 0.5387 0.2500; neighbours 4 Se at 2.51 Å
Sn ×8 at 0.4084 0.5750 0.9844; neighbours 4 Se at 2.47–2.58 Å
Sn ×8 at 0.3655 0.0692 0.9329; neighbours 4 Se at 2.48–2.56 Å
Sn ×8 at 0.2965 0.1349 0.7838; neighbours 4 Se at 2.52–2.54 Å
H ×8 at 0.4007 0.1835 0.1937; neighbours 1 N at 1.02 Å
H ×8 at 0.4102 0.9446 0.1955; neighbours 1 N at 1.04 Å
H ×8 at 0.4293 0.1287 0.1693; neighbours 1 N at 1.03 Å
H ×8 at 0.4229 0.1065 0.2854; neighbours 1 N at 1.02 Å
H ×8 at 0.3422 0.4309 0.0773; neighbours 1 N at 1.03 Å
H ×8 at 0.3475 0.6768 0.0954; neighbours 1 N at 1.03 Å
H ×8 at 0.3186 0.5955 0.0576; neighbours 1 N at 1.02 Å
H ×8 at 0.3397 0.5866 0.9787; neighbours 1 N at 1.03 Å
Se ×8 at 0.4700 0.2563 0.1375; neighbours 1 Sn at 2.51 Å, 3 Ag at 2.56–2.70 Å
Se ×8 at 0.4774 0.8006 0.3491; neighbours 1 Sn at 2.53 Å, 3 Ag at 2.55–2.67 Å
Se ×8 at 0.4482 0.6647 0.9219; neighbours 1 Sn at 2.51 Å, 3 Ag at 2.54–2.88 Å
Se ×8 at 0.4025 0.6066 0.1621; neighbours 1 Sn at 2.47 Å, 1 Ag at 2.62 Å
Se ×8 at 0.3718 0.7257 0.8611; neighbours 2 Sn at 2.56–2.58 Å
Se ×8 at 0.4088 0.2092 0.9310; neighbours 2 Sn at 2.53–2.57 Å, 1 Ag at 2.98 Å
Se ×8 at 0.3512 0.0731 0.0995; neighbours 1 Sn at 2.48 Å, 1 Ag at 2.56 Å
Se ×8 at 0.3392 0.2989 0.8081; neighbours 2 Sn at 2.54 Å
Se ×8 at 0.3051 0.7682 0.7893; neighbours 1 Sn at 2.52 Å, 3 Ag at 2.56–3.31 Å
Se ×8 at 0.2727 0.2643 0.9180; neighbours 1 Sn at 2.53 Å, 4 Ag at 2.59–3.18 Å
Se ×8 at 0.2772 0.2451 0.6074; neighbours 1 Sn at 2.54 Å, 4 Ag at 2.59–3.20 Å
N ×8 at 0.4156 0.0899 0.2107; neighbours 4 H at 1.02 Å
N ×8 at 0.3370 0.5720 0.0524; neighbours 4 H at 1.02 Å
Volume 1213.7 Å³ per formula unit, formation energy -0.329 eV/atom


AgHO2
Space group P1 (No. 1), 8 atoms in the conventional cell
Cell: a = 2.981 Å, b = 6.326 Å, c = 6.560 Å, α = 61.25 °, β = 80.87 °, γ = 89.76 °
Ag ×1 at 0.6031 0.0093 0.4795; neighbours 2 O at 2.08 Å
Ag ×1 at 0.6013 0.5108 0.4791; neighbours 2 O at 2.08 Å
H ×1 at 0.4937 0.9240 0.1523; neighbours 1 O at 0.97 Å
H ×1 at 0.1764 0.1066 0.7878; neighbours 1 O at 0.97 Å
O ×1 at 0.7402 0.8785 0.2418; neighbours 1 H at 0.97 Å, 2 Ag at 2.08 Å
O ×1 at 0.1508 0.6000 0.9858; neighbours 1 O at 1.21 Å
O ×1 at 0.4975 0.1415 0.7176; neighbours 1 H at 0.97 Å, 2 Ag at 2.08 Å
O ×1 at 0.0619 0.4199 0.9747; neighbours 1 O at 1.21 Å
Volume 53.4 Å³ per formula unit, formation energy -0.398 eV/atom

---

AgHO2
Space group Cm (No. 8), 16 atoms in the conventional cell
Cell: a = 11.599 Å, b = 6.309 Å, c = 2.970 Å, β = 100.16 °
Ag ×4 at 0.2375 0.7495 0.2081; neighbours 2 O at 2.08 Å
H ×2 at 0.0844 0.0000 0.7821; neighbours 1 O at 0.97 Å
H ×2 at 0.3994 0.5000 0.0939; neighbours 1 O at 0.97 Å
O ×2 at 0.1190 0.0000 0.1042; neighbours 1 H at 0.97 Å, 2 Ag at 2.08 Å
O ×4 at 0.4874 0.9043 0.7023; neighbours 1 O at 1.21 Å
O ×2 at 0.3556 0.5000 0.3435; neighbours 1 H at 0.97 Å, 2 Ag at 2.08 Å
Volume 53.5 Å³ per formula unit, formation energy -0.398 eV/atom